Crystal structures (computed, machine-learned potential, ±1.2 kcal/mol per atom)

### ZrMo2O8
Space group P-31c (No. 163), 66 atoms in the conventional cell
Cell: a = 10.142 Å, c = 11.582 Å
Zr ×4 at 0.3333 0.6667 0.9763
Zr ×2 at 0.0000 0.0000 0.0000
Mo ×12 at 0.3407 0.0127 0.8494
O ×12 at 0.6414 0.9576 0.2957
O ×12 at 0.1657 0.9965 0.8972
O ×12 at 0.1646 0.6677 0.6245
O ×12 at 0.3380 0.5002 0.0769
Volume 171.9 Å³ per formula unit, formation energy -615 kcal/mol
Same arrangement of atoms: HfMo2O8

---

### Mo3Os2
Space group Cmm2 (No. 35), 60 atoms in the conventional cell
Cell: a = 13.531 Å, b = 13.534 Å, c = 4.932 Å
Mo ×4 at 0.5000 0.6037 0.5006
Mo ×4 at 0.3977 0.0000 0.0012
Mo ×8 at 0.6660 0.7047 0.4988
Mo ×8 at 0.2972 0.8334 0.9996
Mo ×4 at 0.1811 0.0000 0.2507
Mo ×4 at 0.5000 0.1794 0.2467
Mo ×4 at 0.8192 0.0000 0.7480
Os ×2 at 0.5000 0.0000 0.5103
Os ×2 at 0.0000 0.0000 0.0033
Os ×8 at 0.3356 0.0980 0.5019
Os ×8 at 0.4035 0.6664 0.9983
Os ×4 at 0.5000 0.8191 0.7489
Volume 75.3 Å³ per formula unit, formation energy 3 kcal/mol

---

### MoOs
Space group P-6m2 (No. 187), 2 atoms in the conventional cell
Cell: a = 2.760 Å, c = 4.451 Å
Mo ×1 at 0.3333 0.6667 0.5000
Os ×1 at 0.0000 0.0000 0.0000
Volume 29.4 Å³ per formula unit, formation energy 5 kcal/mol
Same arrangement of atoms: PmHo, GdZr, NaAc, PrY

---

### Mo3Os
Space group Pm-3n (No. 223), 8 atoms in the conventional cell
Cell: a = 4.958 Å
Mo ×6 at 0.2500 0.0000 0.5000
Os ×2 at 0.0000 0.0000 0.0000
Volume 61.0 Å³ per formula unit, formation energy 2 kcal/mol
Same arrangement of atoms: Mo3Al, Mo3Ga, Zr3Au, Cr3Ir

---

### Mo6RuOs
Space group Pm-3 (No. 200), 8 atoms in the conventional cell
Cell: a = 4.953 Å
Mo ×6 at 0.5000 0.0000 0.2500
Os ×1 at 0.0000 0.0000 0.0000
Ru ×1 at 0.5000 0.5000 0.5000
Volume 121.5 Å³ per formula unit, formation energy 7 kcal/mol
Same arrangement of atoms: Nb6PdPt, V6AlGe, V6OsGe, V6GaSn

---

### Ta2MoOs
Space group Fm-3m (No. 225), 16 atoms in the conventional cell
Cell: a = 6.359 Å
Ta ×8 at 0.2500 0.7500 0.7500
Mo ×4 at 0.5000 0.0000 0.0000
Os ×4 at 0.5000 0.5000 0.0000
Volume 64.3 Å³ per formula unit, formation energy -39 kcal/mol
Same arrangement of atoms: MgAgAu2, Li2IrIn, CrCu2In, LiErTl2

---

### Ti2MoOs
Space group Imm2 (No. 44), 8 atoms in the conventional cell
Cell: a = 3.096 Å, b = 4.310 Å, c = 9.107 Å
Ti ×2 at 0.5000 0.5000 0.3698
Ti ×2 at 0.5000 0.0000 0.1324
Mo ×2 at 0.0000 0.5000 0.1183
Os ×2 at 0.0000 0.0000 0.3794
Volume 60.8 Å³ per formula unit, formation energy -32 kcal/mol

---

### V2MoOs
Space group Fm-3m (No. 225), 16 atoms in the conventional cell
Cell: a = 6.058 Å
V ×8 at 0.7500 0.2500 0.2500
Mo ×4 at 0.0000 0.0000 0.0000
Os ×4 at 0.0000 0.5000 0.0000
Volume 55.6 Å³ per formula unit, formation energy -29 kcal/mol
Same arrangement of atoms: LiZrAu2, LiPd2Si, NaCd2In, Ni2AuIn

Crystal structures (±0.05 eV/atom)

### MoP2
Space group Cmc2_1 (No. 36), 12 atoms in the conventional cell
Cell: a = 3.137 Å, b = 11.147 Å, c = 4.981 Å
Mo ×4 at 0.5000 0.4068 0.5015; neighbours 7 P at 2.47–2.49 Å, 4 Mo at 3.14–3.24 Å
P ×4 at 0.5000 0.0698 0.6199; neighbours 1 P at 2.15 Å, 4 Mo at 2.47 Å
P ×4 at 0.0000 0.2983 0.8037; neighbours 1 P at 2.15 Å, 3 Mo at 2.49 Å
Volume 43.5 Å³ per formula unit, formation energy -0.563 eV/atom

---

### MoP3
Space group Imm2 (No. 44), 8 atoms in the conventional cell
Cell: a = 3.247 Å, b = 7.492 Å, c = 4.891 Å
Mo ×2 at 0.0000 0.5000 0.8185; neighbours 8 P at 2.43–2.60 Å, 2 Mo at 3.25 Å
P ×4 at 0.0000 0.8120 0.6163; neighbours 1 P at 2.15 Å, 3 Mo at 2.54–2.60 Å
P ×2 at 0.5000 0.5000 0.4487; neighbours 2 P at 2.15 Å, 2 Mo at 2.43 Å
Volume 59.5 Å³ per formula unit, formation energy -0.267 eV/atom